# Crystal structures (computed, ±1.2 kcal/mol per atom)

### Ba2YGaSe5
Space group P-1 (No. 2), 18 atoms in the conventional cell
Cell: a = 7.269 Å, b = 8.622 Å, c = 9.358 Å, α = 103.50 °, β = 103.11 °, γ = 107.41 °
Ba ×2 at 0.6341 0.9784 0.2893
Ba ×2 at 0.3437 0.5114 0.7079
Y ×2 at 0.9981 0.7303 0.9983
Ga ×2 at 0.8059 0.8716 0.6862
Se ×2 at 0.9878 0.6810 0.6835
Se ×2 at 0.9844 0.1545 0.6858
Se ×2 at 0.7126 0.9090 0.9277
Se ×2 at 0.7024 0.4100 0.9442
Se ×2 at 0.4875 0.7410 0.4916
Volume 257.8 Å³ per formula unit, formation energy -406 kcal/mol

### ZnTi2N
Space group Cmcm (No. 63), 16 atoms in the conventional cell
Cell: a = 2.993 Å, b = 16.218 Å, c = 4.164 Å
Ti ×4 at 0.5000 0.7117 0.2500
Ti ×4 at 0.5000 0.8879 0.2500
Zn ×4 at 0.5000 0.5409 0.2500
N ×4 at 0.0000 0.7999 0.2500
Volume 50.5 Å³ per formula unit, formation energy -100 kcal/mol

### MgMn6O7F5
Space group P1 (No. 1), 19 atoms in the conventional cell
Cell: a = 5.543 Å, b = 5.927 Å, c = 7.616 Å, α = 109.51 °, β = 94.64 °, γ = 112.16 °
Mg ×1 at 0.0420 0.0196 0.4936
Mn ×1 at 0.2960 0.5373 0.8452
Mn ×1 at 0.6306 0.0067 0.6751
Mn ×1 at 0.4891 0.9359 0.2275
Mn ×1 at 0.6790 0.4448 0.1246
Mn ×1 at 0.9903 0.4949 0.5068
Mn ×1 at 0.9623 0.9847 0.9988
O ×1 at 0.3472 0.6860 0.6608
O ×1 at 0.7430 0.1426 0.9435
O ×1 at 0.1908 0.8243 0.0313
O ×1 at 0.6334 0.8587 0.4095
O ×1 at 0.6504 0.3038 0.3406
O ×1 at 0.9552 0.3100 0.6729
O ×1 at 0.6419 0.7212 0.0224
F ×1 at 0.0714 0.7014 0.3436
F ×1 at 0.0797 0.1855 0.3106
F ×1 at 0.3961 0.2053 0.6567
F ×1 at 0.9306 0.8350 0.6829
F ×1 at 0.2589 0.3081 0.0003
Volume 212.2 Å³ per formula unit, formation energy -1044 kcal/mol

### TiTc2Sb
Space group Fm-3m (No. 225), 16 atoms in the conventional cell
Cell: a = 6.280 Å
Ti ×4 at 0.0000 0.0000 0.0000
Tc ×8 at 0.2500 0.7500 0.7500
Sb ×4 at 0.5000 0.5000 0.5000
Volume 61.9 Å³ per formula unit, formation energy -40 kcal/mol
Same arrangement of atoms: MnPd2Cu, Hf2NbIr, LiRh2Pb, NbMnRu2

### Ba4NdRu3O12
Space group C2/m (No. 12), 40 atoms in the conventional cell
Cell: a = 10.181 Å, b = 5.883 Å, c = 10.536 Å, β = 111.37 °
Ba ×4 at 0.6304 0.5000 0.3917
Ba ×4 at 0.7246 0.0000 0.1520
Nd ×2 at 0.0000 0.0000 0.0000
Ru ×2 at 0.0000 0.5000 0.5000
Ru ×4 at 0.4270 0.0000 0.2439
O ×4 at 0.2389 0.0000 0.1104
O ×8 at 0.4843 0.7641 0.1495
O ×4 at 0.8776 0.5000 0.6106
O ×8 at 0.1176 0.2688 0.6346
Volume 293.8 Å³ per formula unit, formation energy -1072 kcal/mol

### Sr2PbO4
Space group Pbam (No. 55), 14 atoms in the conventional cell
Cell: a = 6.137 Å, b = 10.029 Å, c = 3.488 Å
Sr ×4 at 0.9245 0.3189 0.0000
Pb ×2 at 0.0000 0.0000 0.5000
O ×4 at 0.6321 0.3078 0.5000
O ×4 at 0.7765 0.0515 0.0000
Volume 107.4 Å³ per formula unit, formation energy -376 kcal/mol